# Crystal structures (calculated, from a machine-learned potential, ±5 kJ/mol per atom)

Mg4Si3
Space group P1 (No. 1), 14 atoms in the conventional cell
Cell: a = 6.832 Å, b = 6.982 Å, c = 7.057 Å, α = 61.71 °, β = 68.43 °, γ = 89.01 °
Mg ×1 at 0.4878 0.6356 0.6384; neighbours 5 Si at 2.73–3.13 Å, 6 Mg at 2.87–3.51 Å
Mg ×1 at 0.5170 0.1480 0.8954; neighbours 4 Si at 2.65–2.85 Å, 5 Mg at 2.87–3.30 Å
Mg ×1 at 0.1471 0.5312 0.0804; neighbours 4 Si at 2.60–2.78 Å, 6 Mg at 2.87–3.32 Å
Mg ×1 at 0.8440 0.4806 0.8667; neighbours 6 Si at 2.77–3.12 Å, 6 Mg at 3.08–3.52 Å
Mg ×1 at 0.8397 0.0382 0.4946; neighbours 5 Si at 2.77–2.95 Å, 6 Mg at 3.15–3.52 Å
Mg ×1 at 0.1808 0.7937 0.3030; neighbours 4 Si at 2.65–2.86 Å, 7 Mg at 2.87–3.51 Å
Mg ×1 at 0.1713 0.2573 0.6016; neighbours 4 Si at 2.62–2.89 Å, 5 Mg at 3.16–3.31 Å
Mg ×1 at 0.8306 0.8792 0.0914; neighbours 6 Si at 2.68–3.14 Å, 5 Mg at 3.10–3.25 Å
Si ×1 at 0.5350 0.7259 0.9813; neighbours 1 Si at 2.46 Å, 7 Mg at 2.69–2.95 Å
Si ×1 at 0.1517 0.8575 0.6525; neighbours 1 Si at 2.54 Å, 7 Mg at 2.64–3.14 Å
Si ×1 at 0.1113 0.1983 0.0158; neighbours 7 Mg at 2.60–2.83 Å
Si ×1 at 0.5827 0.4223 0.3190; neighbours 3 Si at 2.45 Å, 4 Mg at 2.65–3.13 Å
Si ×1 at 0.5202 0.0721 0.3284; neighbours 2 Si at 2.46–2.54 Å, 5 Mg at 2.73–3.12 Å
Si ×1 at 0.8309 0.4602 0.4815; neighbours 1 Si at 2.45 Å, 8 Mg at 2.67–2.92 Å
Volume 135.3 Å³ per formula unit, formation energy -4 kJ/mol

---

Mg6Si5
Space group P1 (No. 1), 22 atoms in the conventional cell
Cell: a = 5.444 Å, b = 5.775 Å, c = 13.476 Å, α = 90.18 °, β = 90.08 °, γ = 95.23 °
Mg ×1 at 0.0019 0.7908 0.9962; neighbours 2 Si at 2.71–2.75 Å, 8 Mg at 2.92–3.22 Å
Mg ×1 at 0.8859 0.3850 0.5025; neighbours 4 Si at 2.77–2.87 Å, 6 Mg at 3.11–3.40 Å
Mg ×1 at 0.0648 0.8586 0.3938; neighbours 6 Si at 2.76–3.02 Å, 4 Mg at 3.01–3.21 Å
Mg ×1 at 0.8898 0.8840 0.6203; neighbours 5 Si at 2.73–2.92 Å, 5 Mg at 3.08–3.31 Å
Mg ×1 at 0.1514 0.0677 0.8116; neighbours 5 Si at 2.72–2.99 Å, 6 Mg at 2.99–3.31 Å
Mg ×1 at 0.8460 0.0494 0.1959; neighbours 4 Si at 2.76–2.79 Å, 5 Mg at 3.13–3.23 Å
Mg ×1 at 0.3429 0.3140 0.3370; neighbours 6 Si at 2.73–3.07 Å, 3 Mg at 3.01–3.40 Å
Mg ×1 at 0.3586 0.2225 0.6003; neighbours 4 Si at 2.68–3.13 Å, 4 Mg at 3.08–3.22 Å
Mg ×1 at 0.5671 0.4790 0.8923; neighbours 5 Si at 2.76–2.98 Å, 7 Mg at 3.04–3.42 Å
Mg ×1 at 0.5864 0.4964 0.1180; neighbours 4 Si at 2.74–3.11 Å, 8 Mg at 3.05–3.43 Å
Mg ×1 at 0.0758 0.2976 0.0073; neighbours 2 Si at 2.69–2.89 Å, 10 Mg at 2.92–3.42 Å
Mg ×1 at 0.5345 0.0104 0.9957; neighbours 2 Si at 2.82–2.85 Å, 10 Mg at 2.94–3.43 Å
Si ×1 at 0.3138 0.6892 0.5529; neighbours 2 Si at 2.37–2.43 Å, 5 Mg at 2.76–3.13 Å
Si ×1 at 0.5877 0.9745 0.4658; neighbours 2 Si at 2.34–2.43 Å, 6 Mg at 2.68–3.02 Å
Si ×1 at 0.1136 0.5774 0.1676; neighbours 2 Si at 2.39–2.41 Å, 5 Mg at 2.69–3.07 Å
Si ×1 at 0.4379 0.7021 0.7214; neighbours 4 Si at 2.37–2.57 Å, 3 Mg at 2.76–2.99 Å
Si ×1 at 0.7771 0.4234 0.7043; neighbours 3 Si at 2.41–2.57 Å, 4 Mg at 2.80–2.91 Å
Si ×1 at 0.5493 0.7606 0.3178; neighbours 3 Si at 2.34–2.47 Å, 5 Mg at 2.73–3.11 Å
Si ×1 at 0.3352 0.9545 0.1878; neighbours 2 Si at 2.41–2.43 Å, 4 Mg at 2.77–2.88 Å
Si ×1 at 0.6534 0.0528 0.7900; neighbours 2 Si at 2.43–2.47 Å, 5 Mg at 2.72–2.89 Å
Si ×1 at 0.0888 0.5563 0.8241; neighbours 2 Si at 2.41–2.44 Å, 6 Mg at 2.75–2.98 Å
Si ×1 at 0.8415 0.4609 0.3010; neighbours 2 Si at 2.39–2.47 Å, 6 Mg at 2.76–2.97 Å
Volume 210.9 Å³ per formula unit, formation energy 93 kJ/mol

---

Mg7Si4
Space group Cm (No. 8), 44 atoms in the conventional cell
Cell: a = 31.743 Å, b = 4.079 Å, c = 6.994 Å, β = 94.25 °
Mg ×2 at 0.0937 0.5000 0.8814; neighbours 5 Si at 2.83–2.87 Å, 5 Mg at 3.04–3.07 Å
Mg ×2 at 0.2298 0.0000 0.6512; neighbours 4 Si at 2.73–3.11 Å, 7 Mg at 3.12–3.32 Å
Mg ×2 at 0.3020 0.5000 0.5910; neighbours 2 Si at 2.69 Å, 9 Mg at 2.99–3.25 Å
Mg ×2 at 0.1994 0.5000 0.2927; neighbours 5 Si at 2.71–3.09 Å, 6 Mg at 3.11–3.40 Å
Mg ×2 at 0.0977 0.5000 0.3190; neighbours 3 Si at 2.65–2.78 Å, 7 Mg at 3.05–3.27 Å
Mg ×2 at 0.3995 0.5000 0.7282; neighbours 5 Si at 2.66–2.98 Å, 6 Mg at 3.17–3.29 Å
Mg ×2 at 0.3728 0.5000 0.2775; neighbours 5 Si at 2.78–3.10 Å, 6 Mg at 3.20–3.46 Å
Mg ×2 at 0.2624 0.5000 0.9725; neighbours 2 Si at 2.70 Å, 8 Mg at 3.02–3.15 Å
Mg ×2 at 0.0509 0.0000 0.6021; neighbours 1 Si at 2.74 Å, 9 Mg at 3.06–3.33 Å
Mg ×2 at 0.0391 0.0000 0.0705; neighbours 2 Si at 2.77–3.01 Å, 9 Mg at 3.04–3.38 Å
Mg ×2 at 0.5021 0.0000 0.3449; neighbours 4 Si at 2.67–2.77 Å, 6 Mg at 3.05–3.09 Å
Mg ×2 at 0.4811 0.0000 0.7693; neighbours 3 Si at 2.73–2.79 Å, 7 Mg at 3.09–3.38 Å
Mg ×2 at 0.2850 0.0000 0.2825; neighbours 2 Si at 2.70–2.79 Å, 10 Mg at 2.99–3.46 Å
Mg ×2 at 0.3355 0.0000 0.9088; neighbours 2 Si at 2.73–2.77 Å, 9 Mg at 3.14–3.43 Å
Si ×2 at 0.4559 0.5000 0.1628; neighbours 3 Si at 2.45–2.49 Å, 4 Mg at 2.77–2.81 Å
Si ×2 at 0.1342 0.0000 0.1174; neighbours 2 Si at 2.39–2.50 Å, 7 Mg at 2.78–3.09 Å
Si ×2 at 0.1557 0.5000 0.6107; neighbours 2 Si at 2.41 Å, 5 Mg at 2.65–3.11 Å
Si ×2 at 0.3548 0.0000 0.5288; neighbours 8 Mg at 2.69–2.80 Å
Si ×2 at 0.4655 0.5000 0.5142; neighbours 1 Si at 2.45 Å, 6 Mg at 2.66–2.74 Å
Si ×2 at 0.1517 0.0000 0.7916; neighbours 4 Si at 2.39–2.48 Å, 3 Mg at 2.73–2.85 Å
Si ×2 at 0.2102 0.0000 0.0468; neighbours 2 Si at 2.48–2.50 Å, 6 Mg at 2.70–2.88 Å
Si ×2 at 0.4192 0.0000 0.0324; neighbours 2 Si at 2.49 Å, 6 Mg at 2.73–3.10 Å
Volume 225.8 Å³ per formula unit, formation energy 96 kJ/mol

---

Mg4Si3
Space group P-1 (No. 2), 14 atoms in the conventional cell
Cell: a = 5.168 Å, b = 6.745 Å, c = 8.510 Å, α = 97.42 °, β = 105.85 °, γ = 100.41 °
Mg ×2 at 0.2881 0.1999 0.3876; neighbours 6 Si at 2.72–3.15 Å, 7 Mg at 3.02–3.52 Å
Mg ×2 at 0.2228 0.5605 0.6883; neighbours 5 Si at 2.69–2.86 Å, 6 Mg at 3.02–3.43 Å
Mg ×2 at 0.0644 0.7472 0.0168; neighbours 5 Si at 2.71–2.91 Å, 4 Mg at 3.15–3.52 Å
Mg ×2 at 0.6649 0.8992 0.2672; neighbours 5 Si at 2.72–2.78 Å, 5 Mg at 3.05–3.31 Å
Si ×2 at 0.1452 0.8100 0.4395; neighbours 1 Si at 2.41 Å, 7 Mg at 2.73–2.99 Å
Si ×2 at 0.5738 0.8587 0.9335; neighbours 1 Si at 2.44 Å, 7 Mg at 2.69–3.00 Å
Si ×2 at 0.2853 0.5571 0.2727; neighbours 1 Si at 2.41 Å, 7 Mg at 2.72–3.15 Å
Volume 137.8 Å³ per formula unit, formation energy 2 kJ/mol

---

Mg4Si3
Space group P1 (No. 1), 14 atoms in the conventional cell
Cell: a = 5.586 Å, b = 6.156 Å, c = 8.236 Å, α = 74.31 °, β = 79.23 °, γ = 85.45 °
Mg ×1 at 0.6676 0.2638 0.2227; neighbours 6 Si at 2.80–2.97 Å, 6 Mg at 3.13–3.52 Å
Mg ×1 at 0.3899 0.1280 0.9591; neighbours 5 Si at 2.71–3.07 Å, 7 Mg at 3.17–3.44 Å
Mg ×1 at 0.8604 0.3963 0.5145; neighbours 4 Si at 2.66–2.91 Å, 6 Mg at 2.86–3.47 Å
Mg ×1 at 0.3251 0.4460 0.5954; neighbours 3 Si at 2.70–2.80 Å, 6 Mg at 2.86–3.37 Å
Mg ×1 at 0.6079 0.6450 0.8416; neighbours 5 Si at 2.73–3.01 Å, 8 Mg at 3.23–3.47 Å
Mg ×1 at 0.1092 0.9404 0.3701; neighbours 4 Si at 2.71–2.98 Å, 6 Mg at 2.85–3.43 Å
Mg ×1 at 0.0911 0.9420 0.7175; neighbours 3 Si at 2.65–2.78 Å, 7 Mg at 2.85–3.46 Å
Mg ×1 at 0.9118 0.8060 0.1004; neighbours 6 Si at 2.69–3.01 Å, 6 Mg at 2.98–3.52 Å
Si ×1 at 0.4221 0.7122 0.1764; neighbours 2 Si at 2.44–2.51 Å, 6 Mg at 2.71–3.01 Å
Si ×1 at 0.1755 0.3867 0.2122; neighbours 2 Si at 2.44 Å, 6 Mg at 2.72–2.98 Å
Si ×1 at 0.8730 0.2417 0.8792; neighbours 1 Si at 2.38 Å, 7 Mg at 2.65–3.07 Å
Si ×1 at 0.6204 0.7840 0.4054; neighbours 2 Si at 2.44–2.51 Å, 6 Mg at 2.66–2.98 Å
Si ×1 at 0.1166 0.5215 0.9132; neighbours 2 Si at 2.38–2.45 Å, 6 Mg at 2.66–3.01 Å
Si ×1 at 0.5792 0.0368 0.5922; neighbours 1 Si at 2.44 Å, 5 Mg at 2.68–2.95 Å
Volume 133.9 Å³ per formula unit, formation energy 14 kJ/mol

---

Mg3Si4
Space group P1 (No. 1), 14 atoms in the conventional cell
Cell: a = 5.312 Å, b = 7.027 Å, c = 7.802 Å, α = 66.65 °, β = 89.86 °, γ = 76.66 °
Mg ×1 at 0.2005 0.6048 0.5937; neighbours 6 Si at 2.71–2.95 Å, 3 Mg at 2.95–3.12 Å
Mg ×1 at 0.5553 0.8729 0.3471; neighbours 8 Si at 2.73–3.13 Å, 4 Mg at 3.05–3.43 Å
Mg ×1 at 0.5895 0.3039 0.0469; neighbours 5 Si at 2.69–2.88 Å, 4 Mg at 3.05–3.28 Å
Mg ×1 at 0.2055 0.7048 0.0903; neighbours 7 Si at 2.75–3.11 Å, 3 Mg at 2.98–3.43 Å
Mg ×1 at 0.8764 0.9898 0.6251; neighbours 7 Si at 2.70–3.04 Å, 3 Mg at 2.95–3.22 Å
Mg ×1 at 0.1076 0.1785 0.8882; neighbours 6 Si at 2.78–3.10 Å, 5 Mg at 2.98–3.28 Å
Si ×1 at 0.1520 0.2915 0.2304; neighbours 3 Si at 2.38–2.44 Å, 4 Mg at 2.73–3.10 Å
Si ×1 at 0.7452 0.5606 0.1878; neighbours 3 Si at 2.36–2.44 Å, 4 Mg at 2.72–2.92 Å
Si ×1 at 0.7360 0.5657 0.7274; neighbours 2 Si at 2.38–2.45 Å, 6 Mg at 2.69–3.04 Å
Si ×1 at 0.4046 0.8676 0.7374; neighbours 3 Si at 2.39–2.46 Å, 6 Mg at 2.77–3.13 Å
Si ×1 at 0.0215 0.9752 0.2741; neighbours 1 Si at 2.38 Å, 7 Mg at 2.73–2.88 Å
Si ×1 at 0.3268 0.2372 0.5311; neighbours 3 Si at 2.38–2.45 Å, 3 Mg at 2.75–2.96 Å
Si ×1 at 0.6780 0.4165 0.5084; neighbours 3 Si at 2.36–2.45 Å, 3 Mg at 2.70–2.85 Å
Si ×1 at 0.6544 0.9313 0.9655; neighbours 2 Si at 2.42–2.46 Å, 6 Mg at 2.82–3.11 Å
Volume 129.4 Å³ per formula unit, formation energy 53 kJ/mol